Crystal structures (computed, ±0.03 eV per atom)

RbMg6CoO8
Space group P4/mmm (No. 123), 16 atoms in the conventional cell
Cell: a = 4.372 Å, c = 8.841 Å
Rb ×1 at 0.0000 0.0000 0.0000
Mg ×1 at 0.5000 0.5000 0.5000
Mg ×1 at 0.0000 0.0000 0.5000
Mg ×4 at 0.0000 0.5000 0.7352
Co ×1 at 0.5000 0.5000 0.0000
O ×2 at 0.5000 0.5000 0.7497
O ×2 at 0.0000 0.0000 0.7195
O ×2 at 0.0000 0.5000 0.0000
O ×2 at 0.0000 0.5000 0.5000
Volume 169.0 Å³ per formula unit, formation energy -36.25 eV per formula unit

MgCo2S2O10
Space group P1 (No. 1), 15 atoms in the conventional cell
Cell: a = 5.207 Å, b = 5.432 Å, c = 6.715 Å, α = 106.67 °, β = 106.80 °, γ = 96.34 °
Mg ×1 at 0.7388 0.6151 0.2177
Co ×1 at 0.5138 0.0221 0.5151
Co ×1 at 0.4846 0.9834 0.9931
S ×1 at 0.1713 0.3764 0.2570
S ×1 at 0.8397 0.6173 0.7587
O ×1 at 0.5959 0.9350 0.2618
O ×1 at 0.4216 0.0518 0.7495
O ×1 at 0.3721 0.3524 0.1372
O ×1 at 0.2362 0.2471 0.4206
O ×1 at 0.6493 0.6516 0.8903
O ×1 at 0.7489 0.7235 0.5751
O ×1 at 0.1694 0.6586 0.3544
O ×1 at 0.8863 0.2692 0.1027
O ×1 at 0.8359 0.3386 0.6672
O ×1 at 0.1113 0.7577 0.9120
Volume 170.3 Å³ per formula unit, formation energy -24.22 eV per formula unit